# Relaxed crystal structure (computed, machine-learned potential, ±0.7 kcal/mol per atom)

### SrEuZrSbO6
Space group F-43m (No. 216), 40 atoms in the conventional cell
Cell: a = 8.281 Å
Sr ×4 at 0.2500 0.2500 0.7500; neighbours 12 O at 2.93 Å
Eu ×4 at 0.7500 0.2500 0.7500; neighbours 12 O at 2.93 Å
Zr ×4 at 0.5000 0.5000 0.5000; neighbours 6 O at 2.06 Å
Sb ×4 at 0.0000 0.0000 0.0000; neighbours 6 O at 2.08 Å
O ×24 at 0.2512 0.5000 0.5000; neighbours 1 Zr at 2.06 Å, 1 Sb at 2.08 Å, 2 Eu at 2.93 Å, 2 Sr at 2.93 Å
Volume 142.0 Å³ per formula unit, formation energy -647 kcal/mol
Same arrangement of atoms: LiBaLaTeO6, BaCaCeTiO6, SrCaDySbO6, NaSrHfSbO6


# Relaxed crystal structures (±0.05 eV per atom)

### Li4CrW3O12
Space group P1 (No. 1), 20 atoms in the conventional cell
Cell: a = 5.035 Å, b = 5.353 Å, c = 7.389 Å, α = 94.29 °, β = 90.01 °, γ = 90.04 °
Li ×1 at 0.9998 0.4447 0.2967; neighbours 6 O at 1.93–2.43 Å
Li ×1 at 0.5112 0.9196 0.7758; neighbours 6 O at 1.95–2.47 Å
Li ×1 at 0.0012 0.5513 0.7144; neighbours 6 O at 1.95–2.48 Å
Li ×1 at 0.4892 0.9078 0.3032; neighbours 6 O at 1.97–2.23 Å
Cr ×1 at 0.5015 0.4981 0.4960; neighbours 6 O at 1.96–2.01 Å
W ×1 at 0.9898 0.9981 0.0181; neighbours 6 O at 1.81–2.07 Å
W ×1 at 0.0116 0.0078 0.5194; neighbours 6 O at 1.84–2.12 Å
W ×1 at 0.4968 0.4913 0.9965; neighbours 6 O at 1.87–2.00 Å
O ×1 at 0.2992 0.1881 0.4332; neighbours 1 W at 1.88 Å, 2 Li at 1.97–2.32 Å, 1 Cr at 1.97 Å
O ×1 at 0.1293 0.9986 0.7540; neighbours 2 W at 1.84–2.07 Å, 2 Li at 1.98–2.48 Å
O ×1 at 0.2983 0.8060 0.0591; neighbours 2 W at 1.90–1.98 Å, 2 Li at 2.08–2.47 Å
O ×1 at 0.1905 0.7047 0.4386; neighbours 1 W at 1.91 Å, 3 Li at 1.93–2.45 Å, 1 Cr at 1.98 Å
O ×1 at 0.8052 0.7019 0.9289; neighbours 2 W at 1.91–2.00 Å, 2 Li at 1.99–2.24 Å
O ×1 at 0.3856 0.5104 0.7543; neighbours 1 W at 1.89 Å, 2 Li at 1.97–2.27 Å, 1 Cr at 1.99 Å
O ×1 at 0.6177 0.5136 0.2370; neighbours 1 W at 1.87 Å, 1 Cr at 2.01 Å, 2 Li at 2.01–2.23 Å
O ×1 at 0.1899 0.3015 0.0592; neighbours 2 W at 1.92 Å, 1 Li at 2.09 Å
O ×1 at 0.8186 0.3062 0.5499; neighbours 1 W at 1.87 Å, 2 Li at 1.95–2.26 Å, 1 Cr at 1.96 Å
O ×1 at 0.6929 0.1878 0.9341; neighbours 2 W at 1.93 Å, 1 Li at 2.00 Å
O ×1 at 0.8686 0.0075 0.2488; neighbours 2 W at 1.81–2.12 Å, 2 Li at 2.03–2.43 Å
O ×1 at 0.7031 0.8126 0.5539; neighbours 1 W at 1.90 Å, 3 Li at 1.95–2.42 Å, 1 Cr at 1.98 Å
Volume 198.6 Å³ per formula unit, formation energy -46.11 eV per formula unit

### Sr2BN2F
Space group Pnma (No. 62), 24 atoms in the conventional cell
Cell: a = 9.820 Å, b = 3.887 Å, c = 10.171 Å
Sr ×4 at 0.1765 0.2500 0.4801; neighbours 3 F at 2.47–2.50 Å, 3 N at 2.54–2.75 Å
Sr ×4 at 0.0256 0.2500 0.8385; neighbours 1 F at 2.52 Å, 5 N at 2.57–2.76 Å
B ×4 at 0.2290 0.2500 0.1724; neighbours 2 N at 1.33–1.35 Å
N ×4 at 0.1468 0.2500 0.0658; neighbours 1 B at 1.35 Å, 5 Sr at 2.60–2.76 Å
N ×4 at 0.6822 0.7500 0.7290; neighbours 1 B at 1.33 Å, 3 Sr at 2.54–2.57 Å
F ×4 at 0.0459 0.7500 0.3994; neighbours 4 Sr at 2.47–2.52 Å
Volume 97.1 Å³ per formula unit, formation energy -11.96 eV per formula unit

### NaSbO2F4
Space group P1 (No. 1), 16 atoms in the conventional cell
Cell: a = 5.737 Å, b = 5.753 Å, c = 7.894 Å, α = 97.88 °, β = 97.97 °, γ = 108.05 °
Na ×1 at 0.7776 0.4212 0.5511; neighbours 5 F at 2.36–2.67 Å, 4 O at 2.42–2.78 Å
Na ×1 at 0.9201 0.2763 0.0524; neighbours 5 F at 2.36–2.72 Å, 4 O at 2.42–2.74 Å
Sb ×1 at 0.6425 0.7951 0.2400; neighbours 4 F at 1.88 Å, 2 O at 1.93–1.96 Å
Sb ×1 at 0.2956 0.1432 0.7396; neighbours 4 F at 1.88 Å, 2 O at 1.93–1.96 Å
O ×1 at 0.8696 0.1343 0.3379; neighbours 1 Sb at 1.96 Å, 2 Na at 2.42–2.52 Å
O ×1 at 0.6355 0.3698 0.8379; neighbours 1 Sb at 1.96 Å, 2 Na at 2.42–2.53 Å
O ×1 at 0.6117 0.0842 0.7648; neighbours 1 Sb at 1.93 Å, 2 Na at 2.55–2.78 Å
O ×1 at 0.5841 0.1107 0.2617; neighbours 1 Sb at 1.93 Å, 2 Na at 2.57–2.74 Å
F ×1 at 0.5627 0.7135 0.4522; neighbours 1 Sb at 1.88 Å, 1 Na at 2.52 Å
F ×1 at 0.8487 0.5972 0.2593; neighbours 1 Sb at 1.88 Å, 2 Na at 2.46–2.67 Å
F ×1 at 0.2116 0.0663 0.9519; neighbours 1 Sb at 1.88 Å, 1 Na at 2.50 Å
F ×1 at 0.0982 0.3501 0.7558; neighbours 1 Sb at 1.88 Å, 2 Na at 2.45–2.72 Å
F ×1 at 0.0602 0.8336 0.6283; neighbours 1 Sb at 1.88 Å, 1 Na at 2.36 Å
F ×1 at 0.3271 0.2237 0.5192; neighbours 1 Sb at 1.88 Å, 1 Na at 2.44 Å
F ×1 at 0.3321 0.5607 0.1278; neighbours 1 Sb at 1.88 Å, 1 Na at 2.36 Å
F ×1 at 0.7265 0.8241 0.0203; neighbours 1 Sb at 1.88 Å, 1 Na at 2.45 Å
Volume 120.4 Å³ per formula unit, formation energy -15.25 eV per formula unit

### CoAuO2
Space group P6_3/mmc (No. 194), 8 atoms in the conventional cell
Cell: a = 2.877 Å, c = 12.028 Å
Co ×2 at 0.0000 0.0000 0.0000; neighbours 6 O at 1.91 Å
Au ×2 at 0.6667 0.3333 0.7500; neighbours 2 O at 2.06 Å
O ×4 at 0.3333 0.6667 0.4212; neighbours 3 Co at 1.91 Å, 1 Au at 2.06 Å
Volume 43.1 Å³ per formula unit, formation energy -3.49 eV per formula unit

### CH12B3N4O
Space group P-1 (No. 2), 84 atoms in the conventional cell
Cell: a = 6.324 Å, b = 10.351 Å, c = 11.048 Å, α = 96.92 °, β = 103.93 °, γ = 98.14 °
B ×2 at 0.3358 0.5068 0.0391; neighbours 1 H at 1.19 Å, 4 B at 1.71–1.74 Å
B ×2 at 0.5830 0.6113 0.0533; neighbours 1 H at 1.20 Å, 4 B at 1.71–1.73 Å
B ×2 at 0.5872 0.4558 0.0941; neighbours 1 H at 1.20 Å, 4 B at 1.72–1.74 Å
B ×2 at 0.5045 0.1063 0.4612; neighbours 1 H at 1.20 Å, 4 B at 1.73 Å
B ×2 at 0.5891 0.9589 0.4205; neighbours 1 H at 1.20 Å, 4 B at 1.72–1.74 Å
B ×2 at 0.3194 0.9585 0.4250; neighbours 1 H at 1.20 Å, 4 B at 1.72–1.74 Å
H ×2 at 0.1755 0.5164 0.0763; neighbours 1 B at 1.19 Å
H ×2 at 0.6636 0.7200 0.1107; neighbours 1 B at 1.20 Å
H ×2 at 0.6722 0.4133 0.1865; neighbours 1 B at 1.20 Å
H ×2 at 0.5101 0.2103 0.4239; neighbours 1 B at 1.20 Å
H ×2 at 0.6801 0.9199 0.3435; neighbours 1 B at 1.20 Å
H ×2 at 0.1405 0.9183 0.3529; neighbours 1 B at 1.20 Å
H ×2 at 0.3317 0.9167 0.1974; neighbours 1 N at 1.02 Å
H ×2 at 0.4310 0.2230 0.1020; neighbours 1 N at 1.01 Å
H ×2 at 0.5265 0.1322 0.2164; neighbours 1 N at 1.02 Å
H ×2 at 0.1503 0.9491 0.8745; neighbours 1 N at 1.02 Å
H ×2 at 0.2578 0.1158 0.9060; neighbours 1 N at 1.01 Å
H ×2 at 0.2553 0.7270 0.0233; neighbours 1 N at 1.02 Å
H ×2 at 0.0301 0.7666 0.0555; neighbours 1 N at 1.02 Å
H ×2 at 0.8621 0.6847 0.4632; neighbours 1 N at 1.02 Å
H ×2 at 0.9758 0.7257 0.7879; neighbours 1 N at 1.02 Å
H ×2 at 0.8010 0.5774 0.7902; neighbours 1 N at 1.01 Å
H ×2 at 0.7140 0.4789 0.4610; neighbours 1 N at 1.01 Å
H ×2 at 0.6489 0.4325 0.5959; neighbours 1 N at 1.02 Å
H ×2 at 0.8846 0.8756 0.6084; neighbours 1 N at 1.04 Å
H ×2 at 0.1141 0.8720 0.5557; neighbours 1 N at 1.04 Å
H ×2 at 0.0839 0.6863 0.2826
H ×2 at 0.9957 0.6371 0.2355
H ×2 at 0.5548 0.7390 0.3462; neighbours 1 O at 0.97 Å
H ×2 at 0.5627 0.6167 0.2514; neighbours 1 O at 0.98 Å
C ×2 at 0.3001 0.0286 0.0588; neighbours 3 N at 1.33 Å
C ×2 at 0.8479 0.6108 0.6206; neighbours 3 N at 1.31–1.37 Å
N ×2 at 0.2874 0.9135 0.1023; neighbours 1 H at 1.02 Å, 1 C at 1.34 Å, 1 N at 1.40 Å
N ×2 at 0.9504 0.6934 0.5555; neighbours 1 H at 1.02 Å, 1 C at 1.37 Å, 1 N at 1.44 Å
N ×2 at 0.4061 0.1385 0.1384; neighbours 2 H at 1.01 Å, 1 C at 1.33 Å
N ×2 at 0.2059 0.0336 0.9389; neighbours 2 H at 1.01 Å, 1 C at 1.33 Å
N ×2 at 0.1607 0.7991 0.0219; neighbours 2 H at 1.02 Å, 1 N at 1.40 Å
N ×2 at 0.8638 0.6432 0.7413; neighbours 2 H at 1.01 Å, 1 C at 1.31 Å
N ×2 at 0.7415 0.4944 0.5556; neighbours 2 H at 1.01 Å, 1 C at 1.32 Å
N ×2 at 0.0224 0.8306 0.6125; neighbours 2 H at 1.04 Å, 1 O at 1.35 Å, 1 N at 1.44 Å
O ×2 at 0.8468 0.1541 0.2685; neighbours 1 N at 1.35 Å
O ×2 at 0.5729 0.6470 0.3403; neighbours 2 H at 0.97 Å
Volume 171.5 Å³ per formula unit, formation energy -2.66 eV per formula unit

### Hf3Cu2Ga4
Space group Cm (No. 8), 36 atoms in the conventional cell
Cell: a = 9.760 Å, b = 4.113 Å, c = 14.807 Å, β = 101.05 °
Hf ×2 at 0.8920 0.5000 0.0716; neighbours 7 Ga at 2.83–3.02 Å, 5 Cu at 2.84–3.08 Å, 6 Hf at 3.19–4.11 Å
Hf ×2 at 0.5614 0.5000 0.4019; neighbours 8 Ga at 2.81–3.10 Å, 4 Cu at 2.90–3.03 Å, 6 Hf at 3.26–4.11 Å
Hf ×2 at 0.7258 0.0000 0.7353; neighbours 9 Ga at 2.81–3.14 Å, 3 Cu at 2.99–3.02 Å, 6 Hf at 3.23–4.11 Å
Hf ×2 at 0.7792 0.5000 0.2603; neighbours 6 Ga at 2.81–2.97 Å, 6 Cu at 2.82–3.08 Å, 6 Hf at 3.19–4.11 Å
Hf ×2 at 0.9431 0.0000 0.5958; neighbours 9 Ga at 2.85–3.21 Å, 3 Cu at 2.86–2.93 Å, 6 Hf at 3.23–4.11 Å
Hf ×2 at 0.6103 0.0000 0.9302; neighbours 9 Ga at 2.84–3.21 Å, 3 Cu at 2.85–2.91 Å, 6 Hf at 3.26–4.11 Å
Ga ×2 at 0.6094 0.0000 0.5380; neighbours 1 Cu at 2.41 Å, 3 Ga at 2.49–2.86 Å, 6 Hf at 2.85–3.21 Å
Ga ×2 at 0.7764 0.5000 0.8742; neighbours 1 Cu at 2.40 Å, 3 Ga at 2.49–2.82 Å, 6 Hf at 2.84–3.21 Å
Ga ×2 at 0.6026 0.5000 0.0728; neighbours 3 Cu at 2.39–2.62 Å, 1 Ga at 2.52 Å, 6 Hf at 2.83–2.97 Å
Ga ×2 at 0.7719 0.0000 0.3968; neighbours 2 Cu at 2.38 Å, 2 Ga at 2.52–2.86 Å, 6 Hf at 2.81–3.10 Å
Ga ×2 at 0.9378 0.5000 0.7353; neighbours 2 Cu at 2.37 Å, 2 Ga at 2.52–2.82 Å, 6 Hf at 2.81–3.05 Å
Ga ×2 at 0.5683 0.0000 0.2632; neighbours 3 Cu at 2.40–2.65 Å, 1 Ga at 2.52 Å, 6 Hf at 2.81–3.02 Å
Ga ×2 at 0.7385 0.5000 0.5993; neighbours 3 Ga at 2.49–2.52 Å, 1 Cu at 2.61 Å, 6 Hf at 2.87–3.10 Å
Ga ×2 at 0.9068 0.0000 0.9347; neighbours 3 Ga at 2.49–2.52 Å, 1 Cu at 2.61 Å, 6 Hf at 2.87–3.14 Å
Cu ×2 at 0.7126 0.0000 0.1285; neighbours 3 Ga at 2.39–2.65 Å, 1 Cu at 2.45 Å, 6 Hf at 2.82–3.08 Å
Cu ×2 at 0.8687 0.5000 0.4612; neighbours 4 Ga at 2.38–2.61 Å, 6 Hf at 2.86–3.03 Å
Cu ×2 at 0.5364 0.5000 0.7961; neighbours 4 Ga at 2.37–2.61 Å, 6 Hf at 2.85–3.02 Å
Cu ×2 at 0.9585 0.0000 0.2048; neighbours 3 Ga at 2.40–2.62 Å, 1 Cu at 2.45 Å, 6 Hf at 2.84–3.08 Å
Volume 145.8 Å³ per formula unit, formation energy -4.39 eV per formula unit

### YNi2B2C
Space group I4/mmm (No. 139), 12 atoms in the conventional cell
Cell: a = 3.518 Å, c = 10.466 Å
Y ×2 at 0.0000 0.0000 0.5000; neighbours 4 C at 2.49 Å, 8 B at 2.90 Å, 8 Ni at 3.15 Å, 4 Y at 3.52 Å
Ni ×4 at 0.5000 0.0000 0.7500; neighbours 4 B at 2.09 Å, 4 Ni at 2.49 Å, 4 Y at 3.15 Å
B ×4 at 0.5000 0.5000 0.6416; neighbours 1 C at 1.48 Å, 4 Ni at 2.09 Å, 4 Y at 2.90 Å
C ×2 at 0.0000 0.0000 0.0000; neighbours 2 B at 1.48 Å, 4 Y at 2.49 Å
Volume 64.7 Å³ per formula unit, formation energy -3.30 eV per formula unit

### CuYO3
Space group Pm-3m (No. 221), 5 atoms in the conventional cell
Cell: a = 3.734 Å
Y ×1 at 0.0000 0.0000 0.0000; neighbours 12 O at 2.64 Å
Cu ×1 at 0.5000 0.5000 0.5000; neighbours 6 O at 1.87 Å
O ×3 at 0.5000 0.5000 0.0000; neighbours 2 Cu at 1.87 Å, 4 Y at 2.64 Å
Volume 52.1 Å³ per formula unit, formation energy -10.37 eV per formula unit